Crystal structure (calculated, machine-learned potential, ±0.7 kcal/mol per atom)

Na4Y2Ir3O12
Space group P-62m (No. 189), 21 atoms in the conventional cell
Cell: a = 9.335 Å, c = 3.157 Å
Na ×1 at 0.0000 0.0000 0.5000
Na ×3 at 0.7015 0.0000 0.0000
Y ×2 at 0.3333 0.6667 0.0000
Ir ×3 at 0.3308 0.0000 0.5000
O ×3 at 0.1945 0.0000 0.0000
O ×3 at 0.4620 0.0000 0.0000
O ×6 at 0.2401 0.4593 0.5000
Volume 238.3 Å³ per formula unit, formation energy −925 kcal/mol